Relaxed crystal structures (computed, from a machine-learned potential, ±0.07 eV/atom)

### LiYMo2O8
Space group P-1 (No. 2), 24 atoms in the conventional cell
Cell: a = 5.145 Å, b = 6.648 Å, c = 10.226 Å, α = 71.10 °, β = 82.60 °, γ = 67.25 °
Li ×2; neighbours 5 O at 1.92–2.22 Å
Y ×2; neighbours 8 O at 2.30–2.39 Å
Mo ×2; neighbours 4 O at 1.72–1.86 Å
Mo ×2; neighbours 5 O at 1.70–2.50 Å
O ×2; neighbours 1 Mo at 1.77 Å, 1 Li at 2.19 Å, 1 Y at 2.35 Å
O ×2; neighbours 1 Mo at 1.86 Å, 2 Y at 2.30–2.36 Å
O ×2; neighbours 1 Mo at 1.72 Å, 1 Li at 1.92 Å
O ×2; neighbours 1 Mo at 1.80 Å, 1 Li at 2.15 Å, 1 Y at 2.30 Å
O ×2; neighbours 1 Mo at 1.84 Å, 2 Y at 2.35–2.37 Å
O ×2; neighbours 1 Mo at 1.82 Å, 2 Y at 2.38 Å
O ×2; neighbours 1 Mo at 1.70 Å, 1 Li at 2.22 Å
O ×2; neighbours 2 Mo at 1.74–2.50 Å, 1 Li at 2.09 Å
Volume 152.6 Å³ per formula unit, formation energy -2.548 eV/atom

### Sm2Hf2O7
Space group Fd-3m (No. 227), 88 atoms in the conventional cell
Cell: a = 10.544 Å
Sm ×16; neighbours 8 O at 2.28–2.54 Å
Hf ×16; neighbours 6 O at 2.07 Å
O ×48; neighbours 2 Hf at 2.07 Å, 2 Sm at 2.54 Å
O ×8; neighbours 4 Sm at 2.28 Å
Volume 146.5 Å³ per formula unit, formation energy -3.881 eV/atom
Same arrangement of atoms: In2Sn2O7, Y2Ge2O7, Cd2Nb2O7, Al2Fe2O7

### Dy2S3O20
Space group P-1 (No. 2), 50 atoms in the conventional cell
Cell: a = 6.563 Å, b = 9.806 Å, c = 13.168 Å, α = 106.06 °, β = 90.14 °, γ = 108.21 °
Dy ×2; neighbours 8 O at 2.23–3.16 Å
Dy ×2; neighbours 8 O at 2.24–3.17 Å
S ×2; neighbours 4 O at 1.46 Å
S ×2; neighbours 4 O at 1.46 Å
S ×2; neighbours 4 O at 1.48 Å
O ×2; neighbours 1 O at 1.21 Å
O ×2; neighbours 1 O at 1.21 Å
O ×2; neighbours 1 O at 1.21 Å, 1 Dy at 2.89 Å
O ×2; neighbours 1 O at 1.21 Å, 1 Dy at 2.98 Å
O ×2; neighbours 1 S at 1.46 Å, 1 Dy at 2.25 Å
O ×2; neighbours 1 S at 1.46 Å, 1 Dy at 2.23 Å
O ×2; neighbours 1 S at 1.47 Å, 1 Dy at 2.25 Å
O ×2; neighbours 1 S at 1.46 Å, 1 Dy at 2.25 Å
O ×2; neighbours 1 S at 1.48 Å, 1 Dy at 2.34 Å
O ×2; neighbours 1 S at 1.48 Å, 1 Dy at 2.33 Å
O ×2; neighbours 1 S at 1.46 Å, 1 Dy at 2.24 Å
O ×2; neighbours 1 S at 1.46 Å, 1 Dy at 2.24 Å
O ×2; neighbours 1 S at 1.47 Å, 1 Dy at 2.24 Å
O ×2; neighbours 1 S at 1.47 Å, 1 Dy at 2.24 Å
O ×2; neighbours 1 O at 1.21 Å, 1 Dy at 3.17 Å
O ×2; neighbours 1 O at 1.21 Å, 1 Dy at 3.16 Å
O ×2; neighbours 1 O at 1.21 Å
O ×2; neighbours 1 O at 1.21 Å
O ×2; neighbours 1 S at 1.48 Å, 1 Dy at 2.30 Å
O ×2; neighbours 1 S at 1.48 Å, 1 Dy at 2.30 Å
Volume 385.0 Å³ per formula unit, formation energy -1.606 eV/atom

### SrCaMnP2O8
Space group P-1 (No. 2), 26 atoms in the conventional cell
Cell: a = 5.645 Å, b = 6.846 Å, c = 9.481 Å, α = 108.93 °, β = 101.38 °, γ = 98.73 °
Sr ×2; neighbours 8 O at 2.50–2.94 Å
Ca ×2; neighbours 6 O at 2.28–2.39 Å
Mn ×2; neighbours 6 O at 2.04–2.43 Å
P ×2; neighbours 4 O at 1.52–1.55 Å
P ×2; neighbours 4 O at 1.51–1.56 Å
O ×2; neighbours 1 P at 1.54 Å, 1 Ca at 2.38 Å, 2 Sr at 2.57–2.70 Å
O ×2; neighbours 1 P at 1.52 Å, 1 Ca at 2.28 Å, 1 Sr at 2.55 Å
O ×2; neighbours 1 P at 1.53 Å, 1 Mn at 2.11 Å, 1 Sr at 2.50 Å
O ×2; neighbours 1 P at 1.55 Å, 1 Mn at 2.20 Å, 1 Ca at 2.29 Å, 1 Sr at 2.88 Å
O ×2; neighbours 1 P at 1.56 Å, 2 Ca at 2.32–2.39 Å, 1 Mn at 2.43 Å
O ×2; neighbours 1 P at 1.51 Å, 2 Sr at 2.55–2.64 Å
O ×2; neighbours 1 P at 1.55 Å, 1 Mn at 2.04 Å, 1 Ca at 2.39 Å
O ×2; neighbours 1 P at 1.56 Å, 2 Mn at 2.19–2.26 Å, 1 Sr at 2.94 Å
Volume 165.2 Å³ per formula unit, formation energy -3.005 eV/atom

### Li2ThN2
Space group P-3 (No. 147), 15 atoms in the conventional cell
Cell: a = 6.380 Å, c = 5.490 Å
Li ×6; neighbours 3 N at 2.02–2.32 Å
Th ×2; neighbours 6 N at 2.43–2.49 Å
Th ×1; neighbours 6 N at 2.48 Å
N ×6; neighbours 3 Li at 2.02–2.32 Å, 3 Th at 2.43–2.49 Å
Volume 64.5 Å³ per formula unit, formation energy -1.153 eV/atom

### CaTi2O4
Space group Cmcm (No. 63), 28 atoms in the conventional cell
Cell: a = 3.096 Å, b = 9.668 Å, c = 9.998 Å
Ca ×4; neighbours 9 O at 2.33–3.10 Å
Ti ×8; neighbours 6 O at 1.96–2.12 Å, 1 Ti at 2.74 Å
O ×8; neighbours 3 Ti at 2.00–2.12 Å, 2 Ca at 2.37 Å
O ×4; neighbours 2 Ti at 1.96 Å, 3 Ca at 2.33–3.10 Å
O ×4; neighbours 4 Ti at 2.07 Å, 2 Ca at 2.76 Å
Volume 74.8 Å³ per formula unit, formation energy -3.247 eV/atom

### LiTe3
Space group C2/m (No. 12), 16 atoms in the conventional cell
Cell: a = 11.980 Å, b = 6.128 Å, c = 6.121 Å, β = 90.18 °
Li ×4; neighbours 6 Te at 2.94–3.07 Å
Te ×4; neighbours 3 Te at 2.91–3.06 Å, 3 Li at 3.05–3.07 Å
Te ×4; neighbours 1 Li at 2.94 Å, 5 Te at 3.06–3.08 Å
Te ×4; neighbours 4 Te at 2.91–3.08 Å, 2 Li at 3.06 Å
Volume 112.3 Å³ per formula unit, formation energy -0.397 eV/atom

### TiGa3
Space group I4/mmm (No. 139), 8 atoms in the conventional cell
Cell: a = 3.779 Å, c = 8.718 Å
Ti ×2; neighbours 12 Ga at 2.67–2.88 Å, 4 Ti at 3.78 Å
Ga ×4; neighbours 8 Ga at 2.67–2.88 Å, 4 Ti at 2.88 Å
Ga ×2; neighbours 4 Ti at 2.67 Å, 8 Ga at 2.88 Å
Volume 62.3 Å³ per formula unit, formation energy -0.429 eV/atom
Same arrangement of atoms: PmBi3, HoBi3, PuBi3

Relaxed crystal structures (±0.05 eV/atom)

### MgFeTiV4O12
Space group C2 (No. 5), 38 atoms in the conventional cell
Cell: a = 11.102 Å, b = 8.547 Å, c = 5.344 Å, β = 113.99 °
Mg ×2 at 0.5000 0.2209 0.0000
Ti ×2 at 0.5000 0.4209 0.5000
V ×4 at 0.2891 0.9047 0.0144
V ×4 at 0.2732 0.1125 0.4658
Fe ×2 at 0.5000 0.6061 0.0000
O ×4 at 0.1163 0.9093 0.9010
O ×4 at 0.3232 0.7241 0.9209
O ×4 at 0.0970 0.0788 0.4075
O ×4 at 0.3489 0.0487 0.8710
O ×4 at 0.3464 0.9343 0.3576
O ×4 at 0.4006 0.2654 0.5930
Volume 231.6 Å³ per formula unit, formation energy -2.485 eV/atom

### SrCa7Mn6Ti2O24
Space group P1 (No. 1), 40 atoms in the conventional cell
Cell: a = 7.494 Å, b = 7.499 Å, c = 7.505 Å, α = 89.72 °, β = 89.85 °, γ = 89.90 °
Sr ×1 at 0.2514 0.7329 0.2402
Ca ×1 at 0.7464 0.7673 0.2654
Ca ×1 at 0.2548 0.2370 0.2289
Ca ×1 at 0.7496 0.2650 0.2712
Ca ×1 at 0.2503 0.7331 0.7305
Ca ×1 at 0.7449 0.7644 0.7671
Ca ×1 at 0.2533 0.2332 0.7368
Ca ×1 at 0.7488 0.2754 0.7644
Ti ×1 at 0.9985 0.0018 0.9982
Ti ×1 at 0.9987 0.0010 0.5020
Mn ×1 at 0.5009 0.0019 0.9977
Mn ×1 at 0.9985 0.4998 0.9997
Mn ×1 at 0.5014 0.4997 0.9997
Mn ×1 at 0.5006 0.0012 0.5015
Mn ×1 at 0.9983 0.4991 0.5015
Mn ×1 at 0.5012 0.4987 0.5015
O ×1 at 0.2545 0.9822 0.0326
O ×1 at 0.7457 0.0271 0.9562
O ×1 at 0.2508 0.5355 0.9676
O ×1 at 0.7494 0.4570 0.0284
O ×1 at 0.2544 0.0332 0.4693
O ×1 at 0.7455 0.9699 0.5297
O ×1 at 0.2505 0.4765 0.5401
O ×1 at 0.7496 0.5221 0.4587
O ×1 at 0.9667 0.0351 0.2493
O ×1 at 0.5387 0.0347 0.2488
O ×1 at 0.0328 0.4554 0.2507
O ×1 at 0.4685 0.4603 0.2509
O ×1 at 0.0359 0.9620 0.7497
O ×1 at 0.4601 0.9634 0.7497
O ×1 at 0.9620 0.5410 0.7504
O ×1 at 0.5377 0.5346 0.7502
O ×1 at 0.9643 0.7454 0.0365
O ×1 at 0.5389 0.7490 0.0330
O ×1 at 0.0305 0.2549 0.9598
O ×1 at 0.4659 0.2510 0.9623
O ×1 at 0.0203 0.7453 0.4685
O ×1 at 0.4765 0.7492 0.4709
O ×1 at 0.9708 0.2538 0.5408
O ×1 at 0.5324 0.2497 0.5396
Volume 421.8 Å³ per formula unit, formation energy -2.764 eV/atom

### KMnH24C14N8
Space group I4/m (No. 87), 96 atoms in the conventional cell
Cell: a = 8.689 Å, c = 12.166 Å
K ×2 at 0.0000 0.0000 0.5000
Mn ×2 at 0.0000 0.0000 0.0000
H ×16 at 0.1343 0.6991 0.2680
H ×16 at 0.4968 0.1674 0.8744
H ×16 at 0.1667 0.5527 0.3687
C ×4 at 0.0000 0.0000 0.8343
C ×8 at 0.3628 0.6850 0.5000
C ×16 at 0.0809 0.6135 0.3207
N ×4 at 0.5000 0.5000 0.2384
N ×8 at 0.2793 0.7906 0.5000
N ×4 at 0.0000 0.5000 0.2500
Volume 459.3 Å³ per formula unit, formation energy -0.074 eV/atom
Same arrangement of atoms: RbCoH24C14N8

### Li9Co5Mn2O16
Space group C2/m (No. 12), 64 atoms in the conventional cell
Cell: a = 9.709 Å, b = 5.623 Å, c = 9.919 Å, β = 109.11 °
Li ×8 at 0.9957 0.7333 0.2338
Li ×4 at 0.7533 0.0000 0.7625
Li ×4 at 0.2650 0.0000 0.7686
Li ×2 at 0.5000 0.0000 0.0000
Mn ×2 at 0.0000 0.0000 0.0000
Mn ×2 at 0.0000 0.0000 0.5000
Co ×4 at 0.2500 0.7500 0.5000
Co ×4 at 0.7500 0.2500 0.0000
Co ×2 at 0.5000 0.0000 0.5000
O ×4 at 0.3707 0.5000 0.1106
O ×8 at 0.1188 0.7517 0.6082
O ×4 at 0.8638 0.5000 0.1143
O ×8 at 0.1230 0.7630 0.1144
O ×4 at 0.3704 0.5000 0.6079
O ×4 at 0.3692 0.0000 0.6077
Volume 255.8 Å³ per formula unit, formation energy -1.897 eV/atom

### Zr6CuBi2
Space group P-62m (No. 189), 9 atoms in the conventional cell
Cell: a = 7.763 Å, c = 3.773 Å
Zr ×3 at 0.3972 0.3972 0.5000
Zr ×3 at 0.7601 0.7601 0.0000
Cu ×1 at 0.0000 0.0000 0.5000
Bi ×2 at 0.6667 0.3333 0.0000
Volume 196.9 Å³ per formula unit, formation energy -0.399 eV/atom
Same arrangement of atoms: Lu6FeBi2, Zr6FeSb2, Y6FeSb2, Zr6CoTe2

### Ba2GaSbSe5
Space group Pnma (No. 62), 36 atoms in the conventional cell
Cell: a = 12.638 Å, b = 9.078 Å, c = 9.213 Å
Ba ×8 at 0.3247 0.5070 0.1237
Ga ×4 at 0.0975 0.7500 0.3335
Sb ×4 at 0.0284 0.7500 0.9792
Se ×8 at 0.0581 0.5417 0.1762
Se ×4 at 0.2186 0.7500 0.8823
Se ×4 at 0.2804 0.7500 0.3909
Se ×4 at 0.4912 0.7500 0.9579
Volume 264.2 Å³ per formula unit, formation energy -1.436 eV/atom